## Relaxed crystal structures (calculated, from a machine-learned potential, ±0.03 eV per atom)

MgLa2CrO6
Space group P-1 (No. 2), 10 atoms in the conventional cell
Cell: a = 5.394 Å, b = 5.463 Å, c = 5.464 Å, α = 119.98 °, β = 118.77 °, γ = 90.01 °
La ×2 at 0.7489 0.2458 0.4980
Mg ×1 at 0.5000 0.5000 0.0000
Cr ×1 at 0.0000 0.0000 0.0000
O ×2 at 0.3017 0.2188 0.0388
O ×2 at 0.7499 0.8062 0.5101
O ×2 at 0.1746 0.6940 0.9449
Volume 116.0 Å³ per formula unit, formation energy −32.09 eV per formula unit

---

MgLaCrSbO6
Space group P1 (No. 1), 20 atoms in the conventional cell
Cell: a = 5.424 Å, b = 5.625 Å, c = 7.849 Å, α = 89.97 °, β = 89.73 °, γ = 88.85 °
La ×1 at 0.9928 0.6750 0.7359
La ×1 at 0.4823 0.3102 0.2585
Mg ×1 at 0.4842 0.1825 0.7031
Mg ×1 at 0.0131 0.8018 0.2163
Cr ×1 at 0.4916 0.7625 0.4901
Cr ×1 at 0.0105 0.2352 0.0042
Sb ×1 at 0.5097 0.7525 0.0012
Sb ×1 at 0.9867 0.2378 0.5004
O ×1 at 0.9128 0.1749 0.2492
O ×1 at 0.8131 0.9362 0.9604
O ×1 at 0.7794 0.9649 0.5681
O ×1 at 0.7019 0.4500 0.9480
O ×1 at 0.6181 0.4530 0.5550
O ×1 at 0.6348 0.7239 0.2444
O ×1 at 0.4142 0.8097 0.7619
O ×1 at 0.3204 0.0694 0.4758
O ×1 at 0.2904 0.0144 0.0782
O ×1 at 0.1940 0.6318 0.4105
O ×1 at 0.2085 0.5514 0.0542
O ×1 at 0.1416 0.2630 0.7846
Volume 119.7 Å³ per formula unit, formation energy −25.04 eV per formula unit

---

MgLaCrSnO6
Space group Pc (No. 7), 20 atoms in the conventional cell
Cell: a = 5.365 Å, b = 5.543 Å, c = 9.364 Å, β = 124.49 °
La ×2 at 0.7604 0.2880 0.7503
Mg ×2 at 0.2213 0.8095 0.7506
Cr ×2 at 0.9996 0.2488 0.4992
Sn ×2 at 0.5012 0.2495 0.0027
O ×2 at 0.3324 0.8031 0.2457
O ×2 at 0.1595 0.0179 0.9383
O ×2 at 0.7883 0.0269 0.5593
O ×2 at 0.2466 0.5578 0.9389
O ×2 at 0.8755 0.5531 0.5618
O ×2 at 0.6152 0.2753 0.2533
Volume 114.8 Å³ per formula unit, formation energy −26.99 eV per formula unit

---

MgLaCrTaO6
Space group Pc (No. 7), 20 atoms in the conventional cell
Cell: a = 5.300 Å, b = 5.476 Å, c = 9.868 Å, β = 121.73 °
La ×2 at 0.7748 0.2878 0.7554
Mg ×2 at 0.2034 0.8010 0.7085
Ta ×2 at 0.5005 0.2547 0.0018
Cr ×2 at 0.0001 0.2450 0.4969
O ×2 at 0.3754 0.8404 0.2854
O ×2 at 0.1657 0.0645 0.9754
O ×2 at 0.7986 0.0153 0.5819
O ×2 at 0.2433 0.5574 0.9192
O ×2 at 0.8586 0.5478 0.5546
O ×2 at 0.5795 0.3086 0.2211
Volume 121.8 Å³ per formula unit, formation energy −29.99 eV per formula unit

---

MgLa3CrTi3O12
Space group P1 (No. 1), 20 atoms in the conventional cell
Cell: a = 5.441 Å, b = 5.453 Å, c = 7.886 Å, α = 90.44 °, β = 90.37 °, γ = 90.22 °
La ×1 at 0.5398 0.5004 0.2503
La ×1 at 0.4639 0.4894 0.7487
La ×1 at 0.9695 0.0041 0.7481
Mg ×1 at 0.0215 0.0126 0.2539
Ti ×1 at 0.5014 0.0001 0.0079
Ti ×1 at 0.4935 0.9966 0.4902
Ti ×1 at 0.0041 0.5041 0.0076
Cr ×1 at 0.0011 0.4971 0.4937
O ×1 at 0.4238 0.0551 0.2585
O ×1 at 0.8096 0.8266 0.0649
O ×1 at 0.8024 0.8072 0.4383
O ×1 at 0.3069 0.6897 0.0247
O ×1 at 0.3029 0.6983 0.4781
O ×1 at 0.9946 0.3875 0.2557
O ×1 at 0.9918 0.5714 0.7427
O ×1 at 0.7055 0.2883 0.5248
O ×1 at 0.7100 0.3093 0.9700
O ×1 at 0.2181 0.2119 0.5478
O ×1 at 0.2220 0.2063 0.9511
O ×1 at 0.5282 0.9339 0.7430
Volume 233.9 Å³ per formula unit, formation energy −66.58 eV per formula unit

---

Mg2LaCr3S8
Space group R-3m (No. 166), 42 atoms in the conventional cell
Cell: a = 7.295 Å, c = 18.734 Å
La ×3 at 0.6667 0.3333 0.8333
Mg ×6 at 0.0000 0.0000 0.8752
Cr ×9 at 0.5000 0.0000 0.0000
S ×6 at 0.0000 0.0000 0.7380
S ×18 at 0.5043 0.0086 0.7332
Volume 287.8 Å³ per formula unit, formation energy −18.42 eV per formula unit

* * *

## Relaxed crystal structures (±0.03 eV/atom)

### MgLaCrS4
Space group Imma (No. 74), 28 atoms in the conventional cell
Cell: a = 7.515 Å, b = 7.852 Å, c = 10.880 Å
La ×4; neighbours 6 S at 2.79–2.85 Å
Mg ×4; neighbours 4 S at 2.41–2.58 Å
Cr ×4; neighbours 6 S at 2.44–2.53 Å
S ×8; neighbours 2 Cr at 2.53 Å, 1 Mg at 2.58 Å, 1 La at 2.85 Å
S ×8; neighbours 1 Mg at 2.41 Å, 1 Cr at 2.44 Å, 2 La at 2.79 Å
Volume 160.5 Å³ per formula unit, formation energy -1.513 eV/atom

### LaMn3Cr4O12
Space group Im-3 (No. 204), 40 atoms in the conventional cell
Cell: a = 7.378 Å
La ×2; neighbours 12 O at 2.63 Å
Mn ×6; neighbours 4 O at 1.92 Å
Cr ×8; neighbours 6 O at 1.97 Å
O ×24; neighbours 1 Mn at 1.92 Å, 2 Cr at 1.97 Å, 1 La at 2.63 Å
Volume 200.8 Å³ per formula unit, formation energy -2.470 eV/atom